# Relaxed crystal structures (calculated, from a machine-learned potential, ±5 kJ/mol per atom)

### AuI
Space group P4_2/ncm (No. 138), 8 atoms in the conventional cell, origin choice 2
Cell: a = 4.249 Å, c = 13.831 Å
Au ×4 at 0.0000 0.0000 0.0000; neighbours 2 I at 2.61 Å
I ×4 at 0.2500 0.2500 0.8461; neighbours 2 Au at 2.61 Å
Volume 62.4 Å³ per formula unit, formation energy 5 kJ/mol

---

### NaSrDyFeO6
Space group F-43m (No. 216), 40 atoms in the conventional cell
Cell: a = 7.898 Å
Na ×4 at 0.2500 0.2500 0.7500; neighbours 12 O at 2.80 Å
Sr ×4 at 0.2500 0.2500 0.2500; neighbours 12 O at 2.80 Å
Dy ×4 at 0.0000 0.0000 0.0000; neighbours 6 O at 2.11 Å
Fe ×4 at 0.5000 0.0000 0.0000; neighbours 6 O at 1.84 Å
O ×24 at 0.7672 0.5000 0.0000; neighbours 1 Fe at 1.84 Å, 1 Dy at 2.11 Å, 2 Sr at 2.80 Å, 2 Na at 2.80 Å
Volume 123.2 Å³ per formula unit, formation energy -2125 kJ/mol
Same arrangement of atoms: NdEuZrVO6, CaEuMnZrO6, KCaCeBiO6, NaNdEuWO6

---

### Li2NbP5O15
Space group P-1 (No. 2), 46 atoms in the conventional cell
Cell: a = 5.254 Å, b = 8.041 Å, c = 14.618 Å, α = 89.56 °, β = 89.55 °, γ = 79.09 °
Li ×2 at 0.7879 0.1700 0.8371; neighbours 4 O at 1.87–2.10 Å
Li ×2 at 0.8098 0.1619 0.6489; neighbours 4 O at 1.88–2.06 Å
Nb ×1 at 0.5000 0.5000 0.0000; neighbours 6 O at 2.07–2.24 Å
Nb ×1 at 0.5000 0.5000 0.5000; neighbours 6 O at 2.08–2.25 Å
P ×2 at 0.0445 0.4716 0.3523; neighbours 4 O at 1.48–1.58 Å
P ×2 at 0.0319 0.4803 0.1497; neighbours 4 O at 1.48–1.58 Å
P ×2 at 0.6294 0.8462 0.8930; neighbours 4 O at 1.46–1.61 Å
P ×2 at 0.6380 0.8468 0.5922; neighbours 4 O at 1.46–1.62 Å
P ×2 at 0.6526 0.9695 0.2603; neighbours 4 O at 1.48–1.60 Å
O ×2 at 0.0444 0.4721 0.7477; neighbours 2 P at 1.58 Å
O ×2 at 0.7359 0.9953 0.9163; neighbours 1 P at 1.46 Å, 1 Li at 1.87 Å
O ×2 at 0.7925 0.9762 0.5734; neighbours 1 P at 1.46 Å, 1 Li at 1.88 Å
O ×2 at 0.9314 0.8940 0.2532; neighbours 1 P at 1.48 Å, 2 Li at 1.97 Å
O ×2 at 0.8546 0.7133 0.8427; neighbours 2 P at 1.56–1.61 Å
O ×2 at 0.7866 0.7085 0.6642; neighbours 2 P at 1.57–1.62 Å
O ×2 at 0.7883 0.4116 0.6115; neighbours 1 P at 1.50 Å, 1 Li at 2.06 Å, 1 Nb at 2.25 Å
O ×2 at 0.7691 0.4197 0.8818; neighbours 1 P at 1.50 Å, 1 Li at 2.10 Å, 1 Nb at 2.24 Å
O ×2 at 0.8091 0.4583 0.4063; neighbours 1 P at 1.48 Å, 1 Nb at 2.10 Å
O ×2 at 0.7879 0.5072 0.0970; neighbours 1 P at 1.48 Å, 1 Nb at 2.09 Å
O ×2 at 0.4131 0.8851 0.8162; neighbours 2 P at 1.59 Å
O ×2 at 0.3825 0.9166 0.6493; neighbours 2 P at 1.59–1.60 Å
O ×2 at 0.5181 0.7476 0.9651; neighbours 1 P at 1.49 Å, 1 Nb at 2.07 Å
O ×2 at 0.5597 0.7471 0.5143; neighbours 1 P at 1.50 Å, 1 Nb at 2.08 Å
O ×2 at 0.5407 0.1430 0.7407; neighbours 1 P at 1.48 Å, 2 Li at 1.96 Å
Volume 303.2 Å³ per formula unit, formation energy -5446 kJ/mol

---

### RbZn4P3
Space group P4/mmm (No. 123), 8 atoms in the conventional cell
Cell: a = 4.046 Å, c = 9.997 Å
Rb ×1 at 0.5000 0.5000 0.5000; neighbours 8 P at 3.55 Å, 8 Zn at 3.97 Å, 4 Rb at 4.05 Å
Zn ×4 at 0.5000 0.0000 0.1585; neighbours 4 P at 2.41–2.57 Å, 4 Zn at 2.86 Å, 2 Rb at 3.97 Å
P ×1 at 0.5000 0.5000 0.0000; neighbours 8 Zn at 2.57 Å
P ×2 at 0.0000 0.0000 0.2890; neighbours 4 Zn at 2.41 Å, 4 Rb at 3.55 Å
Volume 163.6 Å³ per formula unit, formation energy -305 kJ/mol

* * *

# Relaxed crystal structures (±0.05 eV per atom)

Li2Ni3MnO8
Space group P-1 (No. 2), 14 atoms in the conventional cell
Cell: a = 5.533 Å, b = 5.678 Å, c = 5.746 Å, α = 92.20 °, β = 117.37 °, γ = 118.59 °
Li ×1; neighbours 6 O at 2.05–2.19 Å
Li ×1; neighbours 6 O at 2.07–2.18 Å
Mn ×1; neighbours 6 O at 1.87–1.91 Å
Ni ×1; neighbours 6 O at 1.87–2.07 Å
Ni ×1; neighbours 6 O at 1.86–1.88 Å
Ni ×1; neighbours 6 O at 1.87–2.09 Å
O ×2; neighbours 2 Ni at 1.88–1.91 Å, 1 Mn at 1.91 Å, 1 Li at 2.19 Å
O ×2; neighbours 3 Ni at 1.86–2.07 Å, 2 Li at 2.07–2.11 Å
O ×2; neighbours 2 Ni at 1.88–1.92 Å, 1 Mn at 1.90 Å, 1 Li at 2.18 Å
O ×2; neighbours 2 Ni at 1.87–2.09 Å, 1 Mn at 1.87 Å, 2 Li at 2.05–2.11 Å
Volume 132.8 Å³ per formula unit, formation energy -20.42 eV per formula unit

TlTb3Se6
Space group P1 (No. 1), 10 atoms in the conventional cell
Cell: a = 4.152 Å, b = 7.999 Å, c = 8.986 Å, α = 79.35 °, β = 77.30 °, γ = 84.26 °
Tb ×1; neighbours 7 Se at 2.83–3.14 Å
Tb ×1; neighbours 7 Se at 2.79–3.18 Å
Tb ×1; neighbours 6 Se at 2.80–2.90 Å
Tl ×1; neighbours 7 Se at 3.03–3.79 Å
Se ×1; neighbours 1 Se at 2.40 Å, 3 Tb at 2.90–3.14 Å, 2 Tl at 3.28–3.79 Å
Se ×1; neighbours 4 Tb at 2.86–2.93 Å, 1 Tl at 3.44 Å
Se ×1; neighbours 3 Tb at 2.80–2.86 Å, 2 Tl at 3.03–3.53 Å
Se ×1; neighbours 3 Tb at 2.79–2.90 Å, 2 Tl at 3.05–3.45 Å
Se ×1; neighbours 1 Se at 2.40 Å, 3 Tb at 2.88–3.18 Å
Se ×1; neighbours 4 Tb at 2.85–2.89 Å
Volume 285.6 Å³ per formula unit, formation energy -16.37 eV per formula unit

InNSe2
Space group I4/mcm (No. 140), 16 atoms in the conventional cell
Cell: a = 7.050 Å, c = 6.974 Å
In ×4; neighbours 8 Se at 2.61–3.51 Å
Se ×8; neighbours 4 In at 2.61–3.51 Å
N ×4
Volume 86.7 Å³ per formula unit, formation energy 4.32 eV per formula unit

HfSnP2SO12
Space group P1 (No. 1), 102 atoms in the conventional cell
Cell: a = 8.605 Å, b = 8.631 Å, c = 22.439 Å, α = 89.61 °, β = 89.90 °, γ = 60.13 °
Hf: neighbours 6 O at 1.98–2.20 Å
Sn: neighbours 6 O at 1.96–2.15 Å
P: neighbours 4 O at 1.52–1.54 Å
S: neighbours 4 O at 1.45–1.47 Å
O: neighbours 0 to 1 P at 1.52–1.54 Å, 0 to 1 Sn at 1.96–2.15 Å, 0 to 1 S at 1.45–1.47 Å, 0 to 1 Hf at 1.98–2.20 Å
Volume 240.8 Å³ per formula unit, formation energy -41.64 eV per formula unit

RbFe3P3O8F6
Space group C2/c (No. 15), 84 atoms in the conventional cell
Cell: a = 19.752 Å, b = 7.531 Å, c = 7.731 Å, β = 102.41 °
Rb ×4; neighbours 4 O at 2.92–3.03 Å, 8 F at 2.95–3.22 Å
Fe ×4; neighbours 2 F at 2.02 Å, 4 O at 2.11–2.15 Å
Fe ×8; neighbours 4 O at 2.00–2.18 Å, 2 F at 2.06–2.20 Å
P ×8; neighbours 3 O at 1.50 Å, 1 F at 1.58 Å
P ×4; neighbours 2 O at 1.47 Å, 2 F at 1.55 Å
O ×8; neighbours 1 P at 1.47 Å, 1 Fe at 2.12 Å, 1 Rb at 3.03 Å
O ×8; neighbours 1 P at 1.50 Å, 2 Fe at 2.15–2.18 Å
O ×8; neighbours 1 P at 1.51 Å, 2 Fe at 2.09–2.11 Å
O ×8; neighbours 1 P at 1.50 Å, 1 Fe at 2.00 Å, 1 Rb at 2.92 Å
F ×8; neighbours 1 P at 1.55 Å, 2 Rb at 2.97–3.22 Å
F ×8; neighbours 3 Fe at 2.02–2.20 Å
F ×8; neighbours 1 P at 1.58 Å, 2 Rb at 2.95–3.19 Å
Volume 280.8 Å³ per formula unit, formation energy -52.63 eV per formula unit

TmPtGa
Space group Pnma (No. 62), 12 atoms in the conventional cell
Cell: a = 6.753 Å, b = 4.356 Å, c = 7.564 Å
Tm ×4; neighbours 6 Pt at 2.87–3.41 Å, 6 Ga at 3.04–3.18 Å, 6 Tm at 3.46–4.36 Å
Ga ×4; neighbours 4 Pt at 2.56–2.69 Å, 6 Tm at 3.04–3.18 Å
Pt ×4; neighbours 4 Ga at 2.56–2.69 Å, 6 Tm at 2.87–3.41 Å
Volume 55.6 Å³ per formula unit, formation energy -3.52 eV per formula unit